Relaxed crystal structure (calculated, ±0.03 eV/atom)

### NaAsO2
Space group Pbca (No. 61), 32 atoms in the conventional cell
Cell: a = 5.039 Å, b = 14.372 Å, c = 6.760 Å
Na ×8 at 0.7459 0.0543 0.6025; neighbours 6 O at 2.27–2.98 Å
As ×8 at 0.7696 0.6703 0.1045; neighbours 3 O at 1.69–1.83 Å
O ×8 at 0.5776 0.8804 0.8073; neighbours 2 As at 1.82 Å, 2 Na at 2.38–2.98 Å
O ×8 at 0.7137 0.9114 0.4296; neighbours 1 As at 1.69 Å, 4 Na at 2.27–2.78 Å
Volume 61.2 Å³ per formula unit, formation energy -1.722 eV/atom


Relaxed crystal structure (±0.05 eV/atom)

ErPdAs
Space group Pnma (No. 62), 12 atoms in the conventional cell
Cell: a = 6.917 Å, b = 4.060 Å, c = 7.839 Å
Er ×4 at 0.5325 0.7500 0.1912; neighbours 5 As at 2.86–2.94 Å, 6 Pd at 3.02–3.34 Å, 6 Er at 3.58–4.06 Å
As ×4 at 0.7475 0.7500 0.8796; neighbours 4 Pd at 2.58–2.79 Å, 5 Er at 2.86–2.94 Å
Pd ×4 at 0.3550 0.2500 0.4369; neighbours 4 As at 2.58–2.79 Å, 6 Er at 3.02–3.34 Å, 2 Pd at 3.02 Å
Volume 55.0 Å³ per formula unit, formation energy -1.340 eV/atom